Polymorphs of MnP2O8 (calculated, machine-learned potential, ±7 meV/atom)

a) C2/c, 132.0 Å³ per formula unit, relative energy 0 meV/atom
   Mn: 6 O at 1.86–1.88 Å
   P: 4 O at 1.50–1.62 Å
   O: 1 P at 1.50–1.62 Å, 0 to 1 Mn at 1.86–1.88 Å, 0 to 1 O at 1.47 Å

b) Pc, 146.4 Å³ per formula unit, relative energy 164 meV/atom
   Mn: 5 O at 1.57–1.97 Å
   P: 4 O at 1.45–1.66 Å, 1 P at 2.35 Å
   O: 0 to 2 P at 1.45–1.66 Å, 0 to 1 Mn at 1.57–1.97 Å

c) P2_1/c, 121.1 Å³ per formula unit, relative energy 214 meV/atom
   Mn: 6 O at 1.65–1.98 Å
   P: 4 O at 1.49–1.63 Å, 1 P at 2.38 Å
   O: 0 to 2 P at 1.49–1.63 Å, 0 to 1 Mn at 1.65–1.98 Å

---

Polymorphs of LiMn2P4O14 (±3 kcal/mol)

1) P1, 241.5 Å³ per formula unit, energy above the lowest 0.0 kcal/mol; a = 4.897 Å, b = 6.193 Å, c = 8.701 Å, α = 102.6 °, β = 101.4 °, γ = 103.5 °
   Li: 4 O at 1.89–2.29 Å
   Mn: 6 O at 1.82–2.27 Å
   P: 4 O at 1.45–1.64 Å
   O: 1 to 2 P at 1.45–1.64 Å, 0 to 2 Mn at 1.82–2.27 Å, 0 to 1 Li at 1.89–2.29 Å

2) P1, 240.7 Å³ per formula unit, energy above the lowest 24.5 kcal/mol; a = 9.397 Å, b = 9.444 Å, c = 10.998 Å, α = 89.1 °, β = 80.6 °, γ = 89.4 °
   Li: 3 to 4 O at 1.73–2.13 Å
   Mn: 6 O at 1.84–2.59 Å
   P: 4 O at 1.45–1.65 Å
   O: 1 to 2 P at 1.45–1.65 Å, 0 to 2 Li at 1.73–2.13 Å, 0 to 2 Mn at 1.84–2.59 Å

3) P1, 240.2 Å³ per formula unit, energy above the lowest 16.1 kcal/mol; a = 5.183 Å, b = 6.097 Å, c = 8.420 Å, α = 105.6 °, β = 99.5 °, γ = 104.5 °
   Li: 4 O at 1.97–2.12 Å
   Mn: 5 O at 1.84–2.06 Å
   P: 4 O at 1.50–1.61 Å
   O: 1 to 2 P at 1.50–1.61 Å, 0 to 1 Mn at 1.84–2.06 Å, 0 to 1 Li at 1.97–2.12 Å

---

Polymorphs of Li2Mn3P3O12

1) P-1, 216.4 Å³ per formula unit, relative energy 0.0 kcal/mol
   Li: 4 O at 1.89–2.23 Å
   Mn: 6 O at 1.88–2.32 Å
   P: 4 O at 1.50–1.57 Å
   O: 1 P at 1.50–1.57 Å, 1 to 2 Mn at 1.88–2.32 Å, 0 to 2 Li at 1.89–2.23 Å

2) P1, 220.1 Å³ per formula unit, relative energy 12.1 kcal/mol
   Li: 4 to 5 O at 1.97–2.30 Å
   Mn: 5 to 6 O at 1.87–2.61 Å
   P: 4 O at 1.49–1.56 Å
   O: 1 P at 1.49–1.56 Å, 0 to 1 Li at 1.97–2.30 Å, 1 to 2 Mn at 1.87–2.61 Å

---

Polymorphs of LiMnP3O9 (±9 kJ/mol)

a) R3, 210.2 Å³ per formula unit, energy above the lowest 96.5 kJ/mol; a = 10.250 Å, c = 6.931 Å
   Li: 3 O at 1.95 Å
   Mn: 6 O at 2.09–2.23 Å
   P: 4 O at 1.48–1.60 Å
   O: 1 to 2 P at 1.48–1.60 Å, 0 to 1 Li at 1.95 Å, 0 to 1 Mn at 2.09–2.23 Å

b) Pnma, 204.8 Å³ per formula unit, energy above the lowest 90.9 kJ/mol; a = 9.193 Å, b = 7.231 Å, c = 12.326 Å
   Li: 3 O at 1.89–1.95 Å
   Mn: 6 O at 2.07–2.28 Å
   P: 4 O at 1.46–1.60 Å
   O: 1 to 2 P at 1.46–1.60 Å, 0 to 1 Mn at 2.07–2.28 Å, 0 to 1 Li at 1.89–1.95 Å

c) R3, 168.1 Å³ per formula unit, energy above the lowest 142.3 kJ/mol; a = 9.786 Å, c = 6.079 Å
   Li: 6 O at 2.12–2.26 Å
   Mn: 6 O at 2.28–2.31 Å
   P: 4 O at 1.49–1.58 Å
   O: 1 to 2 P at 1.49–1.58 Å, 0 to 1 Li at 2.12–2.26 Å, 0 to 1 Mn at 2.28–2.31 Å

d) P2_1/c, 181.9 Å³ per formula unit, energy above the lowest 105.4 kJ/mol; a = 6.471 Å, b = 11.223 Å, c = 10.018 Å, β = 90.5 °
   Li: 4 O at 1.92–2.32 Å
   Mn: 6 O at 2.04–2.26 Å
   P: 4 O at 1.47–1.61 Å
   O: 1 to 2 P at 1.47–1.61 Å, 0 to 1 Mn at 2.04–2.26 Å, 0 to 1 Li at 1.92–2.32 Å

e) Pbcm, 178.7 Å³ per formula unit, energy above the lowest 105.8 kJ/mol; a = 5.187 Å, b = 11.947 Å, c = 11.538 Å
   Li: 4 O at 1.92–2.03 Å
   Mn: 6 O at 2.23 Å
   P: 4 O at 1.48–1.60 Å
   O: 1 to 2 P at 1.48–1.60 Å, 0 to 1 Mn at 2.23 Å, 0 to 1 Li at 1.92–2.03 Å

f) P-6c2, 168.7 Å³ per formula unit, energy above the lowest 78.1 kJ/mol; a = 6.337 Å, c = 9.698 Å
   Li: 6 O at 2.35 Å
   Mn: 6 O at 2.20 Å
   P: 4 O at 1.49–1.58 Å
   O: 1 to 2 P at 1.49–1.58 Å, 0 to 1 Mn at 2.20 Å, 0 to 1 Li at 2.35 Å

g) P2_12_12_1, 157.8 Å³ per formula unit, energy above the lowest 0.0 kJ/mol; a = 8.405 Å, b = 8.623 Å, c = 8.711 Å
   Li: 6 O at 2.03–2.40 Å
   Mn: 6 O at 2.14–2.18 Å
   P: 4 O at 1.48–1.60 Å
   O: 1 to 2 P at 1.48–1.60 Å, 0 to 1 Li at 2.03–2.40 Å, 0 to 1 Mn at 2.14–2.18 Å

h) Pbcm, 207.5 Å³ per formula unit, energy above the lowest 77.1 kJ/mol; a = 5.170 Å, b = 12.177 Å, c = 13.186 Å
   Li: 4 O at 2.03–2.21 Å
   Mn: 6 O at 2.11–2.24 Å
   P: 4 O at 1.48–1.60 Å
   O: 1 to 2 P at 1.48–1.60 Å, 0 to 1 Mn at 2.11–2.24 Å, 0 to 1 Li at 2.03–2.21 Å

---

Li4Mn3AP4O16, A = V, Cr, Fe, Co and Ni, space group Pm (No. 6) (±0.03 eV/atom)

compound,a (Å),b (Å),c (Å),β (°),volume per formula unit (Å³),A–O distance (Å),formation energy (eV/atom)
Li4Mn3VP4O16,4.698,6.043,10.362,90.0,294.2,2.12,-2.584
Li4Mn3CrP4O16,4.701,6.113,10.289,90.7,295.6,2.04,-2.559
Li4Mn3FeP4O16,4.695,6.038,10.353,90.1,293.5,2.07,-2.539
Li4Mn3CoP4O16,4.697,6.020,10.325,90.0,291.9,2.07,-2.523
Li4Mn3NiP4O16,4.693,6.005,10.284,90.0,289.8,2.04,-2.517

---

Crystal structures (±1.2 kcal/mol per atom)

### Li3Mn4P8O28
Space group P1 (No. 1), 86 atoms in the conventional cell
Cell: a = 9.386 Å, b = 9.462 Å, c = 10.901 Å, α = 99.76 °, β = 90.10 °, γ = 90.39 °
Li: neighbours 4 to 5 O at 1.74–2.46 Å
Mn: neighbours 6 O at 1.79–2.60 Å
P: neighbours 4 O at 1.45–1.60 Å
O: neighbours 1 to 2 P at 1.45–1.60 Å, 0 to 2 Li at 1.74–2.46 Å, 0 to 2 Mn at 1.79–2.60 Å
Volume 477.0 Å³ per formula unit, formation energy -2305 kcal/mol

### PbTm2S4
Space group Cmc2_1 (No. 36), 112 atoms in the conventional cell
Cell: a = 7.835 Å, b = 28.303 Å, c = 11.964 Å
Tm ×4; neighbours 6 S at 2.66–2.72 Å
Tm ×4; neighbours 6 S at 2.68–2.73 Å
Tm ×8; neighbours 6 S at 2.67–2.74 Å
Tm ×8; neighbours 6 S at 2.67–2.71 Å
Tm ×4; neighbours 6 S at 2.65–2.71 Å
Tm ×4; neighbours 6 S at 2.65–2.72 Å
Pb ×4; neighbours 7 S at 2.82–3.35 Å
Pb ×4; neighbours 7 S at 2.84–3.33 Å
Pb ×8; neighbours 7 S at 2.94–3.16 Å
S ×4; neighbours 3 Tm at 2.68–2.70 Å, 1 Pb at 2.82 Å
S ×4; neighbours 3 Tm at 2.69–2.71 Å, 2 Pb at 3.10 Å
S ×4; neighbours 3 Tm at 2.68–2.73 Å, 2 Pb at 3.02 Å
S ×4; neighbours 3 Tm at 2.68–2.74 Å, 2 Pb at 2.99 Å
S ×8; neighbours 3 Tm at 2.70–2.71 Å, 2 Pb at 2.86–3.35 Å
S ×4; neighbours 3 Tm at 2.70–2.72 Å, 2 Pb at 3.09 Å
S ×8; neighbours 3 Tm at 2.65–2.67 Å, 1 Pb at 2.94 Å
S ×4; neighbours 3 Tm at 2.69 Å, 2 Pb at 3.16 Å
S ×8; neighbours 3 Tm at 2.69–2.72 Å, 2 Pb at 3.10–3.18 Å
S ×4; neighbours 3 Tm at 2.66 Å, 1 Pb at 2.84 Å
S ×8; neighbours 3 Tm at 2.67–2.73 Å, 2 Pb at 2.93–3.33 Å
S ×4; neighbours 3 Tm at 2.69 Å, 2 Pb at 3.15 Å
Volume 165.8 Å³ per formula unit, formation energy -298 kcal/mol

### Li2Co3SnO8
Space group P4_132 (No. 213), 56 atoms in the conventional cell
Cell: a = 8.150 Å
Li ×8; neighbours 4 O at 1.91–1.96 Å
Co ×12; neighbours 6 O at 1.88–1.92 Å
Sn ×4; neighbours 6 O at 2.06 Å
O ×24; neighbours 2 Co at 1.91 Å, 1 Li at 1.96 Å, 1 Sn at 2.06 Å
O ×8; neighbours 3 Co at 1.88 Å, 1 Li at 1.91 Å
Volume 135.3 Å³ per formula unit, formation energy -529 kcal/mol

### CrIn2S4
Space group C2/c (No. 15), 28 atoms in the conventional cell
Cell: a = 10.384 Å, b = 10.309 Å, c = 7.574 Å, β = 132.31 °
Cr ×4; neighbours 6 S at 2.45–2.71 Å
In ×4; neighbours 4 S at 2.44–2.50 Å
In ×4; neighbours 6 S at 2.55–2.66 Å
S ×8; neighbours 1 Cr at 2.45 Å, 3 In at 2.50–2.66 Å
S ×8; neighbours 2 In at 2.44–2.55 Å, 2 Cr at 2.45–2.71 Å
Volume 149.9 Å³ per formula unit, formation energy -121 kcal/mol

### Li3VH12O10
Space group R3 (No. 146), 78 atoms in the conventional cell
Cell: a = 9.583 Å, c = 8.647 Å
Li ×9; neighbours 4 O at 1.97–2.00 Å
V ×3; neighbours 4 O at 1.71 Å
H ×9; neighbours 1 O at 0.99 Å
H ×9; neighbours 1 O at 0.99 Å
H ×9; neighbours 1 O at 0.99 Å
H ×9; neighbours 1 O at 0.99 Å
O ×9; neighbours 1 V at 1.71 Å
O ×3; neighbours 1 V at 1.71 Å
O ×9; neighbours 2 H at 0.99 Å, 2 Li at 1.97 Å
O ×9; neighbours 2 H at 0.99 Å, 2 Li at 1.98–2.00 Å
Volume 229.2 Å³ per formula unit, formation energy -926 kcal/mol

### LiYMo3O8
Space group P3m1 (No. 156), 13 atoms in the conventional cell
Cell: a = 5.760 Å, c = 5.151 Å
Li ×1; neighbours 4 O at 1.85–1.94 Å
Y ×1; neighbours 6 O at 2.21–2.28 Å
Mo ×3; neighbours 6 O at 1.95–2.12 Å, 2 Mo at 2.54 Å
O ×1; neighbours 1 Li at 1.85 Å, 3 Mo at 2.12 Å
O ×3; neighbours 2 Mo at 1.95 Å, 1 Y at 2.28 Å
O ×1; neighbours 3 Mo at 2.04 Å
O ×3; neighbours 1 Li at 1.94 Å, 2 Mo at 2.06 Å, 1 Y at 2.21 Å
Volume 148.0 Å³ per formula unit, formation energy -753 kcal/mol